# Relaxed crystal structures (computed, from a machine-learned potential, ±0.03 eV per atom)

Li2VF6
Space group P2_1/c (No. 14), 36 atoms in the conventional cell
Cell: a = 9.205 Å, b = 5.329 Å, c = 9.254 Å, β = 119.69 °
Li ×4 at 0.4172 0.6351 0.0887; neighbours 6 F at 1.92–2.19 Å
Li ×4 at 0.0855 0.8792 0.9255; neighbours 6 F at 1.90–2.07 Å
V ×4 at 0.2437 0.1241 0.7539; neighbours 6 F at 1.79–1.89 Å
F ×4 at 0.4480 0.3842 0.2509; neighbours 1 V at 1.89 Å, 2 Li at 1.92 Å
F ×4 at 0.1835 0.6108 0.0955; neighbours 1 V at 1.79 Å, 2 Li at 1.98–2.19 Å
F ×4 at 0.3482 0.3582 0.9105; neighbours 1 V at 1.79 Å, 2 Li at 2.07–2.16 Å
F ×4 at 0.3022 0.8746 0.9137; neighbours 1 V at 1.86 Å, 2 Li at 1.92–2.05 Å
F ×4 at 0.1475 0.1296 0.0920; neighbours 1 V at 1.85 Å, 2 Li at 1.90–2.07 Å
F ×4 at 0.0432 0.1289 0.7516; neighbours 1 V at 1.84 Å, 2 Li at 1.97 Å
Volume 98.6 Å³ per formula unit, formation energy -27.55 eV per formula unit

LiVF6
Space group P2_1/c (No. 14), 32 atoms in the conventional cell
Cell: a = 4.839 Å, b = 4.612 Å, c = 16.844 Å, β = 90.03 °
Li ×4 at 0.2499 0.5016 0.7686; neighbours 6 F at 1.90–2.21 Å
V ×4 at 0.2500 0.0015 0.6177; neighbours 6 F at 1.70–1.89 Å
F ×4 at 0.0426 0.2823 0.8690; neighbours 1 V at 1.75 Å, 1 Li at 2.21 Å
F ×4 at 0.0887 0.2169 0.7009; neighbours 1 V at 1.89 Å, 2 Li at 1.91–1.98 Å
F ×4 at 0.1018 0.2281 0.5500; neighbours 1 V at 1.70 Å
F ×4 at 0.4112 0.7863 0.7010; neighbours 1 V at 1.89 Å, 2 Li at 1.90–1.98 Å
F ×4 at 0.3982 0.7744 0.5502; neighbours 1 V at 1.70 Å
F ×4 at 0.4576 0.7208 0.8690; neighbours 1 V at 1.75 Å, 1 Li at 2.21 Å
Volume 94.0 Å³ per formula unit, formation energy -22.29 eV per formula unit

Li6VF8
Space group Fm-3m (No. 225), 60 atoms in the conventional cell
Cell: a = 8.165 Å
Li ×24 at 0.2500 0.0000 0.2500; neighbours 6 F at 2.04 Å
V ×4 at 0.5000 0.0000 0.0000; neighbours 6 F at 2.01 Å
F ×24 at 0.2537 0.0000 0.0000; neighbours 1 V at 2.01 Å, 4 Li at 2.04 Å
F ×8 at 0.7500 0.7500 0.7500; neighbours 6 Li at 2.04 Å
Volume 136.1 Å³ per formula unit, formation energy -46.31 eV per formula unit
Same arrangement of atoms: Ca6HfO8, Na6FeCl8, Li6MnF8, Li6FeCl8

Li2VF4
Space group Pbam (No. 55), 14 atoms in the conventional cell
Cell: a = 4.988 Å, b = 9.519 Å, c = 3.120 Å
Li ×4 at 0.9886 0.8153 0.0000; neighbours 4 F at 1.83–1.96 Å
V ×2 at 0.5000 0.0000 0.5000; neighbours 6 F at 2.04–2.09 Å
F ×4 at 0.6751 0.3690 0.5000; neighbours 2 Li at 1.83 Å, 1 V at 2.04 Å
F ×4 at 0.8481 0.6233 0.0000; neighbours 2 Li at 1.89–1.96 Å, 2 V at 2.09 Å
Volume 74.1 Å³ per formula unit, formation energy -21.43 eV per formula unit

Li3VF8
Space group C222 (No. 21), 24 atoms in the conventional cell
Cell: a = 5.625 Å, b = 8.646 Å, c = 6.127 Å
Li ×4 at 0.7500 0.2500 0.1597; neighbours 4 F at 1.76–2.20 Å
Li ×2 at 0.0000 0.0000 0.0000; neighbours 6 F at 1.76–2.19 Å
V ×2 at 0.0000 0.0000 0.5000; neighbours 6 F at 1.76–1.78 Å
F ×4 at 0.0000 0.2039 0.5000; neighbours 1 V at 1.76 Å
F ×4 at 0.0000 0.2041 0.0000; neighbours 3 Li at 1.76 Å
F ×8 at 0.7783 0.9854 0.7069; neighbours 1 V at 1.78 Å, 2 Li at 2.19 Å
Volume 149.0 Å³ per formula unit, formation energy -33.90 eV per formula unit

LiVF5
Space group Pnma (No. 62), 28 atoms in the conventional cell
Cell: a = 7.387 Å, b = 7.319 Å, c = 6.302 Å
Li ×4 at 0.3785 0.2500 0.2805; neighbours 4 F at 1.87–1.92 Å
V ×4 at 0.3795 0.7500 0.2399; neighbours 6 F at 1.76–1.92 Å
F ×4 at 0.4328 0.7500 0.5230; neighbours 1 V at 1.83 Å, 1 Li at 1.87 Å
F ×8 at 0.3767 0.9908 0.2318; neighbours 1 V at 1.76 Å, 1 Li at 1.92 Å
F ×4 at 0.3693 0.2500 0.8289; neighbours 2 V at 1.91–1.92 Å
F ×4 at 0.3298 0.7500 0.9531; neighbours 1 V at 1.84 Å, 1 Li at 1.88 Å
Volume 85.2 Å³ per formula unit, formation energy -20.97 eV per formula unit

LiVF5
Space group P2_1/c (No. 14), 56 atoms in the conventional cell
Cell: a = 8.635 Å, b = 8.473 Å, c = 12.121 Å, β = 123.70 °
Li ×4 at 0.8381 0.5807 0.4304; neighbours 4 F at 1.82–1.92 Å
Li ×4 at 0.3619 0.6214 0.9885; neighbours 5 F at 1.95–2.07 Å
V ×4 at 0.8506 0.1903 0.3269; neighbours 6 F at 1.72–2.00 Å
V ×4 at 0.2823 0.2053 0.8535; neighbours 6 F at 1.77–1.96 Å
F ×4 at 0.6819 0.2945 0.1815; neighbours 1 V at 1.78 Å, 1 Li at 2.01 Å
F ×4 at 0.4768 0.8366 0.0714; neighbours 1 V at 1.78 Å, 1 Li at 2.05 Å
F ×4 at 0.9467 0.8947 0.5465; neighbours 1 V at 1.72 Å
F ×4 at 0.9107 0.3778 0.4258; neighbours 2 Li at 1.84–1.92 Å, 1 V at 1.88 Å
F ×4 at 0.2116 0.9969 0.7780; neighbours 2 V at 1.91 Å
F ×4 at 0.2455 0.2746 0.7024; neighbours 1 V at 1.78 Å, 1 Li at 1.82 Å
F ×4 at 0.7054 0.1264 0.3819; neighbours 1 V at 1.80 Å, 1 Li at 1.95 Å
F ×4 at 0.3557 0.4040 0.9261; neighbours 1 V at 1.84 Å, 2 Li at 1.98–2.07 Å
F ×4 at 0.2813 0.1323 0.9895; neighbours 1 V at 1.77 Å, 1 Li at 1.82 Å
F ×4 at 0.9840 0.7454 0.7325; neighbours 2 V at 1.96–2.00 Å
Volume 92.2 Å³ per formula unit, formation energy -20.87 eV per formula unit

Li2V2F7
Space group Pna2_1 (No. 33), 44 atoms in the conventional cell
Cell: a = 12.132 Å, b = 5.138 Å, c = 7.513 Å
Li ×4 at 0.5729 0.3797 0.2492; neighbours 4 F at 1.80–1.92 Å
Li ×4 at 0.6820 0.3720 0.7558; neighbours 4 F at 1.77–1.90 Å
V ×4 at 0.6221 0.8471 0.5288; neighbours 7 F at 1.95–2.05 Å
V ×4 at 0.6258 0.8612 0.9952; neighbours 7 F at 2.03–2.50 Å
F ×4 at 0.5552 0.1850 0.4570; neighbours 1 Li at 1.87 Å, 2 V at 1.99–2.23 Å
F ×4 at 0.5447 0.2068 0.0272; neighbours 1 Li at 1.92 Å, 2 V at 2.04 Å
F ×4 at 0.5747 0.6017 0.7268; neighbours 2 Li at 1.77–1.80 Å, 2 V at 2.03–2.50 Å
F ×4 at 0.6169 0.7317 0.2677; neighbours 1 Li at 1.89 Å, 2 V at 2.05–2.16 Å
F ×4 at 0.6545 0.0278 0.7503; neighbours 1 Li at 1.80 Å, 2 V at 1.95–2.06 Å
F ×4 at 0.7346 0.5602 0.5550; neighbours 1 Li at 1.90 Å, 2 V at 2.02 Å
F ×4 at 0.7398 0.5346 0.9552; neighbours 1 Li at 1.85 Å, 2 V at 2.01–2.20 Å
Volume 117.1 Å³ per formula unit, formation energy -33.42 eV per formula unit